## Relaxed crystal structure (calculated, ±0.7 kcal/mol per atom)

Mo3P4O16
Space group P2_1/c (No. 14), 46 atoms in the conventional cell
Cell: a = 8.549 Å, b = 5.045 Å, c = 15.403 Å, β = 118.27 °
Mo ×4 at 0.6904 0.9600 0.2043; neighbours 6 O at 1.91–2.61 Å
Mo ×2 at 0.0000 0.5000 0.0000; neighbours 6 O at 1.97–2.13 Å
P ×4 at 0.9625 0.0072 0.8501; neighbours 4 O at 1.51–1.55 Å
P ×4 at 0.4340 0.0151 0.6174; neighbours 4 O at 1.50–1.57 Å
O ×4 at 0.4363 0.7786 0.3782; neighbours 1 P at 1.50 Å, 1 Mo at 2.02 Å
O ×4 at 0.9831 0.1606 0.0578; neighbours 1 P at 1.52 Å, 1 Mo at 1.97 Å
O ×4 at 0.2020 0.3929 0.7342; neighbours 1 P at 1.51 Å, 1 Mo at 2.02 Å
O ×4 at 0.7497 0.9339 0.4690; neighbours 1 P at 1.52 Å, 1 Mo at 1.99 Å
O ×4 at 0.5003 0.2364 0.8966; neighbours 1 P at 1.57 Å, 1 Mo at 1.91 Å
O ×4 at 0.1195 0.0025 0.8281; neighbours 1 P at 1.53 Å, 1 Mo at 1.92 Å
O ×4 at 0.9189 0.2019 0.3639; neighbours 1 P at 1.55 Å, 2 Mo at 2.13–2.61 Å
O ×4 at 0.5789 0.4973 0.7868; neighbours 1 P at 1.53 Å, 1 Mo at 1.93 Å
Volume 292.6 Å³ per formula unit, formation energy -1151 kcal/mol